## Crystal structures (calculated, ±1.2 kcal/mol per atom)

### MoW3Te4Se2S2
Space group P3m1 (No. 156), 12 atoms in the conventional cell
Cell: a = 3.360 Å, c = 35.637 Å
Te ×1; neighbours 3 W at 2.69 Å
Te ×1; neighbours 3 W at 2.69 Å
Te ×1; neighbours 3 W at 2.69 Å
Te ×1; neighbours 3 W at 2.69 Å
Mo ×1; neighbours 6 S at 2.45 Å
W ×1; neighbours 6 Se at 2.54 Å
W ×1; neighbours 6 Te at 2.69 Å, 6 W at 3.36 Å
W ×1; neighbours 6 Te at 2.69 Å, 6 W at 3.36 Å
Se ×1; neighbours 3 W at 2.54 Å
Se ×1; neighbours 3 W at 2.54 Å
S ×1; neighbours 3 Mo at 2.45 Å
S ×1; neighbours 3 Mo at 2.45 Å
Volume 348.4 Å³ per formula unit, formation energy -107 kcal/mol

### YErTl2
Space group Fm-3m (No. 225), 16 atoms in the conventional cell
Cell: a = 7.462 Å
Y ×4; neighbours 8 Tl at 3.23 Å, 6 Er at 3.73 Å
Er ×4; neighbours 8 Tl at 3.23 Å, 6 Y at 3.73 Å
Tl ×8; neighbours 4 Er at 3.23 Å, 4 Y at 3.23 Å
Volume 103.9 Å³ per formula unit, formation energy -48 kcal/mol
Same arrangement of atoms: Mg2PrLu, YbHoZn2, MgPtZn2, NaPmAu2

### Na5ZrNb3Si6O24
Space group P1 (No. 1), 117 atoms in the conventional cell
Cell: a = 8.924 Å, b = 8.930 Å, c = 22.034 Å, α = 89.41 °, β = 89.90 °, γ = 60.19 °
Na: neighbours 6 to 8 O at 2.32–3.03 Å
Zr: neighbours 6 O at 1.95–2.18 Å
Nb: neighbours 6 O at 1.88–2.08 Å
Si: neighbours 4 O at 1.59–1.66 Å
O: neighbours 1 Si at 1.59–1.66 Å, 0 to 1 Zr at 1.95–2.18 Å, 0 to 3 Na at 2.32–3.03 Å, 0 to 1 Nb at 1.88–2.08 Å
Volume 507.9 Å³ per formula unit, formation energy -2656 kcal/mol

### BeSO8
Space group P1 (No. 1), 20 atoms in the conventional cell
Cell: a = 6.663 Å, b = 6.776 Å, c = 7.018 Å, α = 86.85 °, β = 62.88 °, γ = 60.98 °
Be ×1; neighbours 4 O at 1.62–1.68 Å
Be ×1; neighbours 4 O at 1.61–1.68 Å
S ×1; neighbours 4 O at 1.40–1.61 Å
S ×1; neighbours 4 O at 1.41–1.60 Å
O ×1; neighbours 1 S at 1.46 Å, 1 Be at 1.63 Å
O ×1; neighbours 1 O at 1.45 Å, 1 S at 1.61 Å
O ×1; neighbours 1 O at 1.45 Å, 1 S at 1.60 Å
O ×1; neighbours 1 S at 1.46 Å, 1 Be at 1.63 Å
O ×1; neighbours 1 S at 1.40 Å
O ×1; neighbours 1 S at 1.45 Å, 1 Be at 1.62 Å
O ×1; neighbours 1 S at 1.41 Å
O ×1; neighbours 1 S at 1.45 Å, 1 Be at 1.61 Å
O ×1; neighbours 1 O at 1.21 Å
O ×1; neighbours 1 O at 1.33 Å, 1 Be at 1.67 Å
O ×1; neighbours 1 O at 1.33 Å, 1 Be at 1.68 Å
O ×1; neighbours 1 O at 1.21 Å
O ×1; neighbours 1 O at 1.33 Å, 1 Be at 1.68 Å
O ×1; neighbours 1 O at 1.21 Å
O ×1; neighbours 1 O at 1.21 Å
O ×1; neighbours 1 O at 1.33 Å, 1 Be at 1.67 Å
Volume 120.4 Å³ per formula unit, formation energy -232 kcal/mol